Relaxed crystal structures (computed, machine-learned potential, ±0.03 eV/atom)

K2VCl6
Space group Fm-3m (No. 225), 36 atoms in the conventional cell
Cell: a = 9.596 Å
K ×8 at 0.2500 0.2500 0.7500
V ×4 at 0.5000 0.5000 0.5000
Cl ×24 at 0.7397 0.0000 0.0000
Volume 220.9 Å³ per formula unit, formation energy -1.764 eV/atom

---

K3YCl6
Space group C2/c (No. 15), 80 atoms in the conventional cell
Cell: a = 24.633 Å, b = 7.630 Å, c = 12.518 Å, β = 98.20 °
K ×8 at 0.4414 0.2680 0.5515
K ×8 at 0.3456 0.1786 0.8536
K ×8 at 0.1631 0.1808 0.8090
Y ×4 at 0.0000 0.1898 0.7500
Y ×4 at 0.2500 0.2500 0.5000
Cl ×8 at 0.3316 0.0381 0.5712
Cl ×8 at 0.0689 0.4094 0.6811
Cl ×8 at 0.1752 0.0230 0.5333
Cl ×8 at 0.0676 0.0689 0.2211
Cl ×8 at 0.0513 0.2041 0.9467
Cl ×8 at 0.2499 0.3832 0.6953
Volume 291.1 Å³ per formula unit, formation energy -2.467 eV/atom